Relaxed crystal structure (calculated, ±3 kJ/mol per atom)

RbK2SbF6
Space group Fm-3m (No. 225), 40 atoms in the conventional cell
Cell: a = 9.514 Å
K ×8 at 0.2500 0.7500 0.2500; neighbours 12 F at 3.37 Å
Rb ×4 at 0.0000 0.0000 0.5000; neighbours 6 F at 2.59 Å
Sb ×4 at 0.5000 0.0000 0.5000; neighbours 6 F at 2.17 Å
F ×24 at 0.2276 0.5000 0.5000; neighbours 1 Sb at 2.17 Å, 1 Rb at 2.59 Å, 4 K at 3.37 Å
Volume 215.3 Å³ per formula unit, formation energy -2521 kJ/mol
Same arrangement of atoms: K2LiTbCl6, Ba2LaUO6, Cs2AlAuCl6, Cs2NaInCl6